## Lowest-energy products of mixtures of solids, 0 K (computed)

EuSe + K: no products of lower energy found
Be3N2 + 2 Al = 3 Be + 2 AlN   -0.29 ± 0.6 eV
Sc2S3 + Co: no products of lower energy found
3 Er2S3 + 2 Ac = Ac2S3 + 6 ErS   -3.59 ± 1.5 eV
SnCl2 + Bi: no products of lower energy found
LuCl3 + TbCl3: no products of lower energy found

HoI3 + NiI2: no products of lower energy found
AuCl3 + PdCl2: no products of lower energy found

3 WBr4 + 4 Ac -> 3 W + 4 AcBr3   -701 ± 9 kcal/mol
PrBr3 + La -> Pr + LaBr3   -9 ± 2 kcal/mol
ThF4 + NiF2: no products of lower energy found

Er2Se3 + Pd: no products of lower energy found
9 TlI + 3 GeI2 -> 2 Tl4GeI6 + TlGeI3   -8 ± 5 kcal/mol